# Crystal structures (calculated, machine-learned potential, ±3 kJ/mol per atom)

Li3FeP2O8
Space group P1 (No. 1), 56 atoms in the conventional cell
Cell: a = 8.370 Å, b = 8.760 Å, c = 8.768 Å, α = 88.52 °, β = 66.63 °, γ = 87.67 °
Li ×1 at 0.8975 0.7527 0.6187
Li ×1 at 0.5850 0.2860 0.8882
Li ×1 at 0.1481 0.4090 0.9579
Li ×1 at 0.1156 0.7824 0.9641
Li ×1 at 0.6577 0.7434 0.4254
Li ×1 at 0.3572 0.2583 0.5602
Li ×1 at 0.8539 0.2244 0.0769
Li ×1 at 0.8495 0.5933 0.0397
Li ×1 at 0.0692 0.1084 0.8118
Li ×1 at 0.4224 0.7159 0.1019
Li ×1 at 0.0942 0.2273 0.4085
Li ×1 at 0.0463 0.9066 0.3376
Fe ×1 at 0.4983 0.9144 0.7691
Fe ×1 at 0.7497 0.4023 0.4999
Fe ×1 at 0.2530 0.6016 0.4992
Fe ×1 at 0.5000 0.0925 0.2159
P ×1 at 0.7599 0.9146 0.9412
P ×1 at 0.9611 0.3998 0.7242
P ×1 at 0.4291 0.5681 0.7653
P ×1 at 0.7191 0.0851 0.4419
P ×1 at 0.2821 0.9116 0.5429
P ×1 at 0.5714 0.4355 0.2329
P ×1 at 0.0430 0.5923 0.2792
P ×1 at 0.2393 0.0887 0.0520
O ×1 at 0.8851 0.7977 0.9649
O ×1 at 0.9264 0.4110 0.9066
O ×1 at 0.7200 0.8699 0.7897
O ×1 at 0.7949 0.3565 0.7006
O ×1 at 0.4181 0.4281 0.8699
O ×1 at 0.9057 0.0969 0.4201
O ×1 at 0.1798 0.9257 0.0935
O ×1 at 0.9936 0.4322 0.3637
O ×1 at 0.9044 0.7128 0.3778
O ×1 at 0.4237 0.0888 0.9028
O ×1 at 0.6355 0.9383 0.5367
O ×1 at 0.5984 0.5743 0.6032
O ×1 at 0.4199 0.7158 0.8635
O ×1 at 0.6071 0.2219 0.5451
O ×1 at 0.2724 0.5733 0.7160
O ×1 at 0.7073 0.0831 0.2722
O ×1 at 0.2695 0.9374 0.7207
O ×1 at 0.7302 0.4189 0.2801
O ×1 at 0.4082 0.7758 0.4576
O ×1 at 0.5747 0.2952 0.1272
O ×1 at 0.4052 0.4270 0.3972
O ×1 at 0.3528 0.0610 0.4466
O ×1 at 0.5744 0.9124 0.0905
O ×1 at 0.1059 0.2789 0.6401
O ×1 at 0.0125 0.5572 0.6343
O ×1 at 0.8246 0.0760 0.9206
O ×1 at 0.1086 0.8719 0.5410
O ×1 at 0.5857 0.5813 0.1368
O ×1 at 0.2156 0.6351 0.2909
O ×1 at 0.2732 0.1519 0.1987
O ×1 at 0.0653 0.5878 0.0993
O ×1 at 0.1144 0.1902 0.0045
Volume 147.4 Å³ per formula unit, formation energy -3334 kJ/mol

---

Li3Fe2P3O12
Space group P2/c (No. 13), 80 atoms in the conventional cell
Cell: a = 8.353 Å, b = 8.620 Å, c = 12.124 Å, β = 92.22 °
Li ×4 at 0.2480 0.1916 0.4381
Li ×2 at 0.5000 0.3967 0.7500
Li ×2 at 0.0000 0.1026 0.7500
Li ×2 at 0.5000 0.5000 0.5000
Li ×2 at 0.0000 0.0000 0.0000
Fe ×4 at 0.7135 0.9973 0.8540
Fe ×4 at 0.2121 0.4962 0.8562
P ×2 at 0.5000 0.2967 0.2500
P ×4 at 0.3400 0.1414 0.8941
P ×2 at 0.0000 0.7979 0.7500
P ×4 at 0.8392 0.6409 0.3929
O ×4 at 0.7389 0.0413 0.5173
O ×4 at 0.5166 0.8961 0.3827
O ×4 at 0.7567 0.9025 0.2114
O ×4 at 0.4334 0.4046 0.3390
O ×4 at 0.1307 0.7026 0.8087
O ×4 at 0.8625 0.8176 0.4086
O ×4 at 0.2564 0.5895 0.0078
O ×4 at 0.9365 0.9060 0.8404
O ×4 at 0.9965 0.4310 0.6135
O ×4 at 0.6257 0.8051 0.8073
O ×4 at 0.2606 0.5999 0.2115
O ×4 at 0.6680 0.3148 0.5801
Volume 218.1 Å³ per formula unit, formation energy -4600 kJ/mol

---

Li9Fe4P4O20
Space group P1 (No. 1), 37 atoms in the conventional cell
Cell: a = 4.798 Å, b = 5.511 Å, c = 15.632 Å, α = 89.33 °, β = 89.96 °, γ = 89.91 °
Li ×1 at 0.9954 0.6461 0.5916
Li ×1 at 0.0078 0.1317 0.9031
Li ×1 at 0.9986 0.1662 0.4948
Li ×1 at 0.5042 0.2967 0.8022
Li ×1 at 0.4977 0.3495 0.4070
Li ×1 at 0.5058 0.8515 0.0965
Li ×1 at 0.5142 0.3381 0.9930
Li ×1 at 0.4980 0.8301 0.5060
Li ×1 at 0.0083 0.7057 0.1982
Fe ×1 at 0.0121 0.1332 0.6993
Fe ×1 at 0.0057 0.6392 0.7976
Fe ×1 at 0.5161 0.3618 0.1994
Fe ×1 at 0.5104 0.8644 0.2998
P ×1 at 0.0271 0.1962 0.0969
P ×1 at 0.0024 0.6721 0.4053
P ×1 at 0.5012 0.3244 0.5949
P ×1 at 0.4981 0.8091 0.9057
O ×1 at 0.1325 0.3921 0.1605
O ×1 at 0.1141 0.7792 0.3199
O ×1 at 0.0991 0.3160 0.7973
O ×1 at 0.0466 0.8031 0.6976
O ×1 at 0.0968 0.4126 0.4172
O ×1 at 0.1366 0.9531 0.1277
O ×1 at 0.1195 0.2601 0.0072
O ×1 at 0.0959 0.8275 0.4811
O ×1 at 0.1755 0.3114 0.5996
O ×1 at 0.1808 0.8200 0.8862
O ×1 at 0.6093 0.2194 0.6813
O ×1 at 0.6209 0.6394 0.8353
O ×1 at 0.5539 0.1939 0.2985
O ×1 at 0.6109 0.6825 0.2039
O ×1 at 0.5973 0.5827 0.5821
O ×1 at 0.6114 0.0687 0.8965
O ×1 at 0.5964 0.1672 0.5196
O ×1 at 0.5526 0.6939 0.9920
O ×1 at 0.6993 0.2022 0.1022
O ×1 at 0.6765 0.6874 0.3995
Volume 413.3 Å³ per formula unit, formation energy -8437 kJ/mol

---

Li3FeP2O8
Space group Pc (No. 7), 56 atoms in the conventional cell
Cell: a = 8.093 Å, b = 10.332 Å, c = 8.088 Å, β = 104.35 °
Li ×2 at 0.3953 0.9125 0.9037
Li ×2 at 0.5497 0.6642 0.7827
Li ×2 at 0.1513 0.1069 0.6571
Li ×2 at 0.4633 0.1853 0.7237
Li ×2 at 0.6471 0.9096 0.6672
Li ×2 at 0.6063 0.4197 0.5981
Fe ×2 at 0.9061 0.0940 0.9218
Fe ×2 at 0.0981 0.5851 0.5846
P ×2 at 0.2418 0.6620 0.9548
P ×2 at 0.7109 0.3363 0.9695
P ×2 at 0.2859 0.8428 0.5280
P ×2 at 0.7622 0.1548 0.5448
O ×2 at 0.2244 0.2957 0.9868
O ×2 at 0.4013 0.6095 0.9159
O ×2 at 0.7297 0.7091 0.9878
O ×2 at 0.3342 0.0968 0.8740
O ×2 at 0.0932 0.6596 0.7912
O ×2 at 0.8788 0.3967 0.9477
O ×2 at 0.8085 0.9275 0.8988
O ×2 at 0.5839 0.3351 0.7987
O ×2 at 0.4308 0.8498 0.6890
O ×2 at 0.1848 0.4202 0.5905
O ×2 at 0.1305 0.9240 0.5594
O ×2 at 0.9232 0.1380 0.7002
O ×2 at 0.2678 0.1985 0.5221
O ×2 at 0.6500 0.6030 0.6118
O ×2 at 0.6131 0.0878 0.5950
O ×2 at 0.7574 0.8122 0.5184
Volume 163.8 Å³ per formula unit, formation energy -3310 kJ/mol

---

LiFeP2O7
Space group Pc (No. 7), 44 atoms in the conventional cell
Cell: a = 7.902 Å, b = 5.070 Å, c = 13.294 Å, β = 109.09 °
Li ×2 at 0.5645 0.5477 0.8142
Li ×2 at 0.0343 0.9266 0.1505
Fe ×2 at 0.2729 0.9800 0.3631
Fe ×2 at 0.7293 0.4985 0.1459
P ×2 at 0.1790 0.4524 0.2050
P ×2 at 0.7043 0.0108 0.9827
P ×2 at 0.2967 0.4892 0.5205
P ×2 at 0.8226 0.9727 0.3015
O ×2 at 0.8526 0.9791 0.9250
O ×2 at 0.7265 0.2896 0.7754
O ×2 at 0.7096 0.7990 0.7411
O ×2 at 0.4771 0.4254 0.5996
O ×2 at 0.6982 0.2987 0.0110
O ×2 at 0.2828 0.7738 0.4846
O ×2 at 0.5313 0.9088 0.9040
O ×2 at 0.2281 0.2999 0.4297
O ×2 at 0.9892 0.4749 0.2034
O ×2 at 0.3078 0.3551 0.7800
O ×2 at 0.0073 0.9611 0.2917
O ×2 at 0.2483 0.8286 0.7197
O ×2 at 0.1593 0.4551 0.5861
O ×2 at 0.7831 0.8403 0.0803
Volume 125.8 Å³ per formula unit, formation energy -2514 kJ/mol

---

LiFePO4
Space group C2/m (No. 12), 28 atoms in the conventional cell
Cell: a = 6.200 Å, b = 7.561 Å, c = 6.693 Å, β = 98.64 °
Li ×4 at 0.0000 0.8175 0.0000
Fe ×4 at 0.2500 0.7500 0.5000
P ×4 at 0.3682 0.0000 0.2310
O ×4 at 0.2173 0.0000 0.3992
O ×8 at 0.5003 0.8258 0.7314
O ×4 at 0.2314 0.0000 0.0254
Volume 77.5 Å³ per formula unit, formation energy -1548 kJ/mol

---

Li3Fe4P9O32
Space group Cc (No. 9), 192 atoms in the conventional cell
Cell: a = 20.005 Å, b = 19.409 Å, c = 6.121 Å, β = 91.22 °
Li ×4 at 0.5021 0.4999 0.6740
Li ×4 at 0.9961 0.4970 0.3198
Li ×4 at 0.7049 0.7839 0.5147
Fe ×4 at 0.0959 0.7736 0.6283
Fe ×4 at 0.7712 0.5935 0.8956
Fe ×4 at 0.4100 0.7266 0.6097
Fe ×4 at 0.7269 0.0948 0.3602
P ×4 at 0.8039 0.5699 0.3832
P ×4 at 0.9346 0.8051 0.6255
P ×4 at 0.6973 0.0740 0.8476
P ×4 at 0.0825 0.6165 0.5812
P ×4 at 0.9118 0.6153 0.1117
P ×4 at 0.8860 0.0827 0.3834
P ×4 at 0.6197 0.4176 0.4068
P ×4 at 0.7511 0.2519 0.5156
P ×4 at 0.0755 0.8041 0.1391
O ×4 at 0.7766 0.6020 0.5859
O ×4 at 0.5021 0.6865 0.6188
O ×4 at 0.9475 0.6840 0.1408
O ×4 at 0.6301 0.1218 0.3974
O ×4 at 0.9429 0.9652 0.9249
O ×4 at 0.7365 0.3222 0.3784
O ×4 at 0.8176 0.9468 0.8479
O ×4 at 0.6072 0.6219 0.6812
O ×4 at 0.7159 0.8859 0.5518
O ×4 at 0.5664 0.4698 0.4322
O ×4 at 0.8998 0.8768 0.6607
O ×4 at 0.9056 0.7763 0.4171
O ×4 at 0.8161 0.7393 0.1392
O ×4 at 0.4114 0.7423 0.3114
O ×4 at 0.7574 0.4072 0.6934
O ×4 at 0.6893 0.4513 0.3720
O ×4 at 0.1104 0.7749 0.9427
O ×4 at 0.7505 0.1994 0.3323
O ×4 at 0.0540 0.6899 0.6424
O ×4 at 0.6938 0.7570 0.1730
O ×4 at 0.8744 0.6023 0.3384
O ×4 at 0.9568 0.5561 0.0728
O ×4 at 0.6218 0.0977 0.8014
O ×4 at 0.8564 0.3737 0.4332
O ×4 at 0.7405 0.8992 0.1683
O ×4 at 0.6264 0.6355 0.0915
O ×4 at 0.3807 0.6395 0.5666
O ×4 at 0.8149 0.5070 0.8945
O ×4 at 0.6006 0.7409 0.8298
O ×4 at 0.5254 0.9328 0.0595
O ×4 at 0.5084 0.6814 0.1297
O ×4 at 0.6933 0.0021 0.3743
Volume 594.0 Å³ per formula unit, formation energy -9893 kJ/mol

---

Li2Fe3P3O12
Space group C2 (No. 5), 80 atoms in the conventional cell
Cell: a = 14.301 Å, b = 8.789 Å, c = 8.276 Å, β = 121.25 °
Li ×2 at 0.5000 0.8579 0.0000
Li ×2 at 0.5000 0.1563 0.5000
Li ×4 at 0.8111 0.0400 0.0854
Fe ×4 at 0.7464 0.2526 0.7414
Fe ×4 at 0.6035 0.7500 0.3947
Fe ×4 at 0.5929 0.2463 0.8962
P ×4 at 0.3460 0.0999 0.6826
P ×2 at 0.5000 0.5587 0.0000
P ×2 at 0.5000 0.4580 0.5000
P ×4 at 0.3564 0.8945 0.1943
O ×4 at 0.5472 0.1447 0.3048
O ×4 at 0.9358 0.9648 0.0629
O ×4 at 0.3383 0.1522 0.8495
O ×4 at 0.3312 0.9248 0.6776
O ×4 at 0.2555 0.1672 0.4925
O ×4 at 0.4497 0.5567 0.5842
O ×4 at 0.5870 0.6701 0.1488
O ×4 at 0.5899 0.3515 0.6501
O ×4 at 0.3594 0.8257 0.3639
O ×4 at 0.3318 0.0667 0.1872
O ×4 at 0.2652 0.8287 0.0021
O ×4 at 0.5361 0.8591 0.7947
Volume 222.3 Å³ per formula unit, formation energy -4383 kJ/mol

# Crystal structure (±0.03 eV/atom)

LiFeP2O7
Space group C2/c (No. 15), 88 atoms in the conventional cell
Cell: a = 9.338 Å, b = 8.002 Å, c = 13.670 Å, β = 105.18 °
Li ×8 at 0.2880 0.5076 0.1619; neighbours 5 O at 1.82–2.19 Å
Fe ×8 at 0.2161 0.6191 0.8524; neighbours 5 O at 1.93–1.98 Å
P ×8 at 0.9234 0.2116 0.3614; neighbours 4 O at 1.51–1.55 Å
P ×8 at 0.9583 0.2941 0.5848; neighbours 4 O at 1.46–1.62 Å
O ×8 at 0.0891 0.1935 0.3731; neighbours 1 P at 1.52 Å, 1 Fe at 1.98 Å, 1 Li at 2.01 Å
O ×8 at 0.1289 0.2917 0.6052; neighbours 1 P at 1.54 Å, 1 Fe at 1.97 Å, 1 Li at 2.19 Å
O ×8 at 0.8598 0.3591 0.2930; neighbours 1 P at 1.53 Å, 1 Fe at 1.93 Å, 1 Li at 2.04 Å
O ×8 at 0.1014 0.1718 0.8565; neighbours 1 P at 1.46 Å, 1 Li at 1.82 Å
O ×8 at 0.3417 0.5525 0.3203; neighbours 1 P at 1.51 Å, 1 Fe at 1.93 Å, 1 Li at 2.12 Å
O ×8 at 0.8959 0.2423 0.4671; neighbours 2 P at 1.55–1.62 Å
O ×8 at 0.1008 0.4723 0.9135; neighbours 1 P at 1.53 Å, 1 Fe at 1.93 Å
Volume 123.2 Å³ per formula unit, formation energy -2.351 eV/atom